## Relaxed crystal structure (calculated, ±3 kJ/mol per atom)

Li9Mg3P4O16F3
Space group P6_3 (No. 173), 70 atoms in the conventional cell
Cell: a = 12.547 Å, c = 4.980 Å
Li ×6 at 0.0821 0.9146 0.3517; neighbours 4 O at 1.92–2.16 Å
Li ×6 at 0.5647 0.1755 0.3003; neighbours 1 F at 1.86 Å, 3 O at 1.96–2.05 Å
Li ×6 at 0.4188 0.0881 0.7662; neighbours 4 O at 1.99–2.07 Å, 2 F at 2.28–2.30 Å
Mg ×6 at 0.3601 0.9339 0.2684; neighbours 4 O at 2.02–2.04 Å, 2 F at 2.03–2.05 Å
P ×6 at 0.3188 0.1667 0.2540; neighbours 4 O at 1.52–1.55 Å
P ×2 at 0.6667 0.3333 0.7930; neighbours 4 O at 1.53 Å
O ×6 at 0.5982 0.3964 0.6832; neighbours 1 P at 1.53 Å, 2 Li at 1.96–2.07 Å, 1 Mg at 2.02 Å
O ×6 at 0.1773 0.0850 0.2531; neighbours 1 P at 1.54 Å, 3 Li at 1.92–2.00 Å
O ×6 at 0.3802 0.0994 0.3812; neighbours 1 P at 1.54 Å, 2 Li at 2.00–2.05 Å, 1 Mg at 2.04 Å
O ×6 at 0.3559 0.2850 0.4074; neighbours 1 P at 1.52 Å, 1 Li at 1.99 Å, 1 Mg at 2.02 Å
O ×6 at 0.3594 0.1946 0.9566; neighbours 1 P at 1.55 Å, 1 Mg at 2.04 Å, 2 Li at 2.06–2.16 Å
O ×2 at 0.6667 0.3333 0.1032; neighbours 1 P at 1.54 Å, 3 Li at 2.00 Å
F ×6 at 0.5242 0.0412 0.0775; neighbours 3 Li at 1.86–2.30 Å, 2 Mg at 2.03–2.05 Å
Volume 339.5 Å³ per formula unit, formation energy -9841 kJ/mol